Crystal structure (calculated, ±0.05 eV per atom)

### EuHg
Space group Pm-3m (No. 221), 2 atoms in the conventional cell
Cell: a = 3.865 Å
Eu ×1 at 0.5000 0.5000 0.5000; neighbours 8 Hg at 3.35 Å, 6 Eu at 3.87 Å
Hg ×1 at 0.0000 0.0000 0.0000; neighbours 8 Eu at 3.35 Å
Volume 57.7 Å³ per formula unit, formation energy -1.29 eV per formula unit


Crystal structures (±0.05 eV/atom)

### LaEuHg2
Space group Fm-3m (No. 225), 16 atoms in the conventional cell
Cell: a = 7.714 Å
La ×4 at 0.0000 0.0000 0.5000; neighbours 8 Hg at 3.34 Å, 6 Eu at 3.86 Å
Eu ×4 at 0.5000 0.0000 0.5000; neighbours 8 Hg at 3.34 Å, 6 La at 3.86 Å
Hg ×8 at 0.2500 0.2500 0.7500; neighbours 4 Eu at 3.34 Å, 4 La at 3.34 Å
Volume 114.8 Å³ per formula unit, formation energy −0.631 eV/atom
Same arrangement of atoms: SrLaZn2, SmTmZn2, Li2CdPb, NaLi2Pb

### LiEu2Hg
Space group Fm-3m (No. 225), 16 atoms in the conventional cell
Cell: a = 7.856 Å
Li ×4 at 0.5000 0.0000 0.0000; neighbours 8 Eu at 3.40 Å
Eu ×8 at 0.7500 0.2500 0.2500; neighbours 4 Hg at 3.40 Å, 4 Li at 3.40 Å, 6 Eu at 3.93 Å
Hg ×4 at 0.0000 0.5000 0.5000; neighbours 8 Eu at 3.40 Å
Volume 121.2 Å³ per formula unit, formation energy −0.306 eV/atom
Same arrangement of atoms: Yb2AgSn, MgLu2Hg, Ac2CuGe, Sm2AgZn